MgV2Mo2O10 polymorphs (computed, ±10 kJ/mol)

a) P-4, 237.6 Å³ per formula unit, energy above the lowest 71.9 kJ/mol
   Mg: 4 O at 1.97 Å
   V: 5 O at 1.60–1.96 Å
   Mo: 4 O at 1.76 Å
   Mo: 4 O at 1.89 Å
   O: 1 Mo at 1.76 Å, 1 V at 1.96 Å
   O: 1 Mo at 1.89 Å, 1 V at 1.96 Å, 1 Mg at 1.97 Å
   O: 1 V at 1.60 Å

b) C2/m, 194.7 Å³ per formula unit, energy above the lowest 0.0 kJ/mol
   Mg: 6 O at 2.04–2.17 Å
   V: 6 O at 1.82–2.24 Å
   Mo: 4 O at 1.75–1.79 Å
   O: 1 Mo at 1.79 Å, 1 Mg at 2.04 Å, 1 V at 2.08 Å
   O: 1 Mo at 1.75 Å, 1 V at 2.00 Å
   O: 2 V at 1.82–2.24 Å, 1 Mg at 2.17 Å

* * *

MgV5Mo5O25 polymorphs (±20 kJ/mol)

a) P1, 448.6 Å³ per formula unit, energy above the lowest 45.6 kJ/mol
   Mg: 5 O at 2.00–2.20 Å
   V: 6 O at 1.61–2.50 Å
   Mo: 6 O at 1.69–2.47 Å
   O: 0 to 2 Mo at 1.69–2.47 Å, 0 to 2 V at 1.61–2.50 Å, 0 to 1 Mg at 2.00–2.20 Å
b) P1, 450.7 Å³ per formula unit, energy above the lowest 41.7 kJ/mol
   Mg: 5 O at 2.00–2.20 Å
   V: 5 to 6 O at 1.60–2.64 Å
   Mo: 6 O at 1.70–2.37 Å
   O: 0 to 2 Mo at 1.70–2.37 Å, 0 to 2 V at 1.60–2.64 Å, 0 to 1 Mg at 2.00–2.20 Å
c) P1, 452.9 Å³ per formula unit, energy above the lowest 40.0 kJ/mol
   Mg: 5 O at 2.01–2.33 Å
   V: 6 O at 1.60–2.49 Å
   Mo: 5 to 6 O at 1.68–2.41 Å
   O: 0 to 2 V at 1.60–2.49 Å, 0 to 2 Mo at 1.68–2.41 Å, 0 to 1 Mg at 2.01–2.33 Å
d) P1, 459.5 Å³ per formula unit, energy above the lowest 0.0 kJ/mol
   Mg: 6 O at 2.04–2.38 Å
   V: 5 to 6 O at 1.60–2.64 Å
   Mo: 5 to 6 O at 1.68–2.47 Å, 0 to 1 Mo at 2.71 Å
   O: 0 to 2 V at 1.60–2.64 Å, 0 to 2 Mo at 1.68–2.47 Å, 0 to 1 Mg at 2.04–2.38 Å
e) P1, 455.2 Å³ per formula unit, energy above the lowest 6.6 kJ/mol
   Mg: 6 O at 2.03–2.43 Å
   V: 5 to 6 O at 1.61–2.24 Å
   Mo: 6 O at 1.70–2.37 Å
   O: 0 to 2 Mo at 1.70–2.37 Å, 0 to 2 V at 1.61–2.24 Å, 0 to 1 Mg at 2.03–2.43 Å
f) P1, 452.3 Å³ per formula unit, energy above the lowest 26.3 kJ/mol
   Mg: 5 O at 2.04–2.16 Å
   V: 6 O at 1.61–2.71 Å
   Mo: 6 O at 1.69–2.70 Å
   O: 0 to 2 Mo at 1.69–2.70 Å, 0 to 2 V at 1.61–2.71 Å, 0 to 1 Mg at 2.04–2.16 Å

* * *

Crystal structures (±0.05 eV per atom)

### V2MoCo9
Space group R3m (No. 160), 36 atoms in the conventional cell
Cell: a = 5.023 Å, c = 18.241 Å
V ×3; neighbours 12 Co at 2.46–2.54 Å, 3 Mo at 3.47 Å, 3 V at 3.59 Å
V ×3; neighbours 12 Co at 2.50 Å, 3 Mo at 3.56 Å, 3 V at 3.59 Å
Co ×9; neighbours 8 Co at 2.44–2.58 Å, 1 Mo at 2.49 Å, 3 V at 2.51 Å
Co ×9; neighbours 8 Co at 2.45–2.58 Å, 2 V at 2.46–2.50 Å, 2 Mo at 2.51 Å
Co ×9; neighbours 8 Co at 2.46–2.53 Å, 3 V at 2.51–2.54 Å, 1 Mo at 2.55 Å
Mo ×3; neighbours 12 Co at 2.49–2.55 Å, 6 V at 3.47–3.56 Å
Volume 132.9 Å³ per formula unit, formation energy -1.09 eV per formula unit

### TmNiAl
Space group P-62m (No. 189), 9 atoms in the conventional cell
Cell: a = 6.958 Å, c = 3.737 Å
Tm ×3; neighbours 5 Ni at 2.80–2.89 Å, 6 Al at 3.04–3.13 Å, 6 Tm at 3.62–3.74 Å
Al ×3; neighbours 4 Ni at 2.50–2.70 Å, 2 Al at 2.89 Å, 6 Tm at 3.04–3.13 Å
Ni ×2; neighbours 3 Al at 2.70 Å, 6 Tm at 2.80 Å
Ni ×1; neighbours 6 Al at 2.50 Å, 3 Tm at 2.89 Å
Volume 52.2 Å³ per formula unit, formation energy -1.88 eV per formula unit

### MnAl6
Space group Cmcm (No. 63), 28 atoms in the conventional cell
Cell: a = 7.494 Å, b = 6.457 Å, c = 8.802 Å
Mn ×4; neighbours 10 Al at 2.43–2.62 Å
Al ×8; neighbours 2 Mn at 2.53–2.62 Å, 9 Al at 2.73–2.96 Å
Al ×8; neighbours 2 Mn at 2.57 Å, 9 Al at 2.60–2.87 Å
Al ×8; neighbours 1 Mn at 2.43 Å, 10 Al at 2.53–2.96 Å
Volume 106.5 Å³ per formula unit, formation energy -1.06 eV per formula unit

### BiWO5
Space group P1 (No. 1), 56 atoms in the conventional cell
Cell: a = 4.904 Å, b = 11.020 Å, c = 14.497 Å, α = 89.95 °, β = 89.46 °, γ = 88.53 °
Bi ×1; neighbours 4 O at 2.08–2.76 Å
Bi ×1; neighbours 6 O at 1.99–2.34 Å
Bi ×1; neighbours 5 O at 2.05–2.83 Å
Bi ×1; neighbours 5 O at 2.07–2.81 Å
Bi ×1; neighbours 6 O at 2.03–2.32 Å
Bi ×1; neighbours 6 O at 2.02–2.29 Å
Bi ×1; neighbours 6 O at 2.00–2.33 Å
Bi ×1; neighbours 5 O at 2.08–2.86 Å
W ×1; neighbours 6 O at 1.73–2.23 Å
W ×1; neighbours 6 O at 1.69–2.30 Å
W ×1; neighbours 6 O at 1.72–2.24 Å
W ×1; neighbours 6 O at 1.69–2.37 Å
W ×1; neighbours 6 O at 1.71–2.30 Å
W ×1; neighbours 6 O at 1.70–2.26 Å
W ×1; neighbours 6 O at 1.70–2.21 Å
W ×1; neighbours 6 O at 1.73–2.37 Å
O ×1; neighbours 2 W at 1.94–2.37 Å, 2 Bi at 2.25–2.83 Å
O ×1; neighbours 1 W at 1.71 Å, 1 Bi at 2.76 Å
O ×1; neighbours 1 W at 1.74 Å, 1 Bi at 2.52 Å
O ×1; neighbours 2 Bi at 2.03–2.08 Å
O ×1; neighbours 2 Bi at 2.02–2.05 Å
O ×1; neighbours 2 W at 2.02–2.22 Å, 1 Bi at 2.06 Å
O ×1; neighbours 2 Bi at 2.00–2.17 Å
O ×1; neighbours 2 W at 1.94–2.24 Å, 1 Bi at 2.29 Å
O ×1; neighbours 1 W at 1.72 Å, 1 Bi at 2.86 Å
O ×1; neighbours 2 W at 1.98–2.30 Å, 1 Bi at 2.07 Å
O ×1; neighbours 2 W at 1.92–2.30 Å, 1 Bi at 2.32 Å
O ×1; neighbours 2 W at 1.77–2.23 Å
O ×1; neighbours 1 W at 1.69 Å
O ×1; neighbours 2 Bi at 2.02–2.07 Å
O ×1; neighbours 1 W at 2.00 Å, 2 Bi at 2.11–2.33 Å
O ×1; neighbours 1 W at 1.70 Å
O ×1; neighbours 2 W at 2.01–2.21 Å, 1 Bi at 2.08 Å
O ×1; neighbours 2 Bi at 2.03–2.08 Å
O ×1; neighbours 2 W at 1.85–2.37 Å, 1 Bi at 2.27 Å
O ×1; neighbours 1 W at 1.69 Å
O ×1; neighbours 2 W at 1.85–1.98 Å
O ×1; neighbours 1 W at 1.86 Å, 1 Bi at 2.11 Å
O ×1; neighbours 2 Bi at 1.99–2.20 Å
O ×1; neighbours 1 W at 1.99 Å, 2 Bi at 2.09–2.34 Å
O ×1; neighbours 2 W at 1.93–2.10 Å, 1 Bi at 2.32 Å
O ×1; neighbours 2 W at 1.99 Å, 1 Bi at 2.30 Å
O ×1; neighbours 1 W at 1.74 Å, 1 Bi at 2.71 Å
O ×1; neighbours 1 W at 1.70 Å
O ×1; neighbours 1 W at 1.73 Å, 1 Bi at 2.81 Å
O ×1; neighbours 2 W at 1.89–2.25 Å, 1 Bi at 2.26 Å
O ×1; neighbours 2 W at 1.80–2.10 Å
O ×1; neighbours 2 W at 1.89 Å
O ×1; neighbours 1 W at 1.87 Å, 2 Bi at 2.14–2.86 Å
O ×1; neighbours 2 Bi at 2.02–2.10 Å
O ×1; neighbours 2 Bi at 2.05–2.09 Å
O ×1; neighbours 1 W at 1.73 Å
O ×1; neighbours 1 W at 1.87 Å, 1 Bi at 2.08 Å
O ×1; neighbours 2 W at 2.05–2.21 Å, 1 Bi at 2.05 Å
O ×1; neighbours 1 W at 1.87 Å, 1 Bi at 2.09 Å
O ×1; neighbours 2 W at 1.95–2.26 Å, 1 Bi at 2.22 Å
Volume 97.9 Å³ per formula unit, formation energy -10.97 eV per formula unit

### MgTiNbO4
Space group I-4m2 (No. 119), 14 atoms in the conventional cell
Cell: a = 4.153 Å, c = 8.333 Å
Mg ×2; neighbours 6 O at 2.03–2.08 Å
Ti ×2; neighbours 6 O at 2.08 Å
Nb ×2; neighbours 6 O at 2.08–2.14 Å
O ×4; neighbours 2 Nb at 2.08 Å, 2 Mg at 2.08 Å, 1 Ti at 2.09 Å
O ×4; neighbours 1 Mg at 2.03 Å, 2 Ti at 2.08 Å, 1 Nb at 2.14 Å
Volume 71.9 Å³ per formula unit, formation energy -19.03 eV per formula unit

### Y4Ga2O9
Space group Pbcn (No. 60), 60 atoms in the conventional cell
Cell: a = 11.408 Å, b = 6.012 Å, c = 10.924 Å
Y ×8; neighbours 7 O at 2.21–2.64 Å
Y ×8; neighbours 7 O at 2.25–2.59 Å
Ga ×8; neighbours 5 O at 1.87–2.19 Å
O ×4; neighbours 4 Y at 2.22–2.29 Å
O ×8; neighbours 1 Ga at 2.19 Å, 4 Y at 2.30–2.59 Å
O ×8; neighbours 1 Ga at 1.92 Å, 3 Y at 2.21–2.28 Å
O ×8; neighbours 1 Ga at 1.87 Å, 3 Y at 2.27–2.51 Å
O ×8; neighbours 2 Ga at 1.87 Å, 2 Y at 2.33–2.64 Å
Volume 187.3 Å³ per formula unit, formation energy -50.71 eV per formula unit

### NpNO5
Space group P2_1 (No. 4), 28 atoms in the conventional cell
Cell: a = 6.110 Å, b = 9.723 Å, c = 7.920 Å, β = 104.13 °
Np ×2; neighbours 6 O at 1.76–2.57 Å
Np ×2; neighbours 6 O at 1.77–2.42 Å
N ×2; neighbours 2 O at 1.18–1.40 Å
N ×2; neighbours 2 O at 1.17–1.22 Å
O ×2; neighbours 1 N at 1.40 Å, 1 Np at 2.15 Å
O ×2; neighbours 1 Np at 1.76 Å
O ×2; neighbours 2 Np at 2.00–2.16 Å
O ×2; neighbours 2 Np at 2.02–2.11 Å
O ×2; neighbours 1 Np at 1.77 Å
O ×2; neighbours 1 N at 1.22 Å, 1 Np at 2.57 Å
O ×2; neighbours 2 Np at 1.86–2.39 Å
O ×2; neighbours 1 N at 1.18 Å
O ×2; neighbours 2 Np at 1.84–2.42 Å
O ×2; neighbours 1 N at 1.17 Å
Volume 114.1 Å³ per formula unit, formation energy -10.51 eV per formula unit

### MgFe2V4O12
Space group C2 (No. 5), 38 atoms in the conventional cell
Cell: a = 10.552 Å, b = 8.530 Å, c = 5.622 Å, β = 110.92 °
Mg ×2; neighbours 4 O at 2.00 Å
V ×4; neighbours 5 O at 1.63–2.08 Å
V ×4; neighbours 4 O at 1.68–1.79 Å
Fe ×2; neighbours 6 O at 2.06–2.08 Å
Fe ×2; neighbours 6 O at 2.07–2.16 Å
O ×4; neighbours 1 V at 1.89 Å, 1 Mg at 2.01 Å, 2 Fe at 2.07 Å
O ×4; neighbours 1 V at 1.63 Å, 1 Fe at 2.06 Å
O ×4; neighbours 1 V at 1.68 Å, 2 Fe at 2.07–2.10 Å
O ×4; neighbours 2 V at 1.79–1.96 Å, 1 Mg at 2.00 Å
O ×4; neighbours 2 V at 1.69–1.97 Å
O ×4; neighbours 2 V at 1.73–2.08 Å, 1 Fe at 2.16 Å
Volume 236.3 Å³ per formula unit, formation energy -43.14 eV per formula unit

* * *

Na3VMo3O21 polymorphs (±7 meV/atom)

1) P-1, 404.0 Å³ per formula unit, energy above the lowest 53 meV/atom
   Na: 5 to 8 O at 2.27–2.83 Å
   V: 4 O at 1.67–1.76 Å
   Mo: 6 O at 1.69–2.39 Å
   O: 0 to 2 Mo at 1.69–2.39 Å, 0 to 2 Na at 2.27–2.83 Å, 0 to 1 V at 1.67–1.76 Å, 0 to 2 O at 1.20–1.28 Å
2) P-1, 430.3 Å³ per formula unit, energy above the lowest 0 meV/atom
   Na: 6 O at 2.22–2.81 Å
   V: 4 O at 1.64–1.78 Å
   Mo: 6 O at 1.69–2.42 Å
   O: 0 to 2 Mo at 1.69–2.42 Å, 0 to 3 Na at 2.22–2.81 Å, 0 to 1 V at 1.64–1.78 Å, 0 to 1 O at 1.20 Å

* * *

V2MoO8 polymorphs

a) Cm, 143.2 Å³ per formula unit, energy above the lowest 15 meV/atom; a = 3.693 Å, b = 18.881 Å, c = 4.108 Å, β = 90.6 °
   V: 6 O at 1.59–2.52 Å
   Mo: 6 O at 1.70–2.41 Å
   O: 0 to 2 Mo at 1.70–2.41 Å, 0 to 3 V at 1.59–2.52 Å

b) P1, 143.8 Å³ per formula unit, energy above the lowest 0 meV/atom; a = 3.681 Å, b = 4.182 Å, c = 9.520 Å, α = 89.9 °, β = 78.9 °, γ = 89.3 °
   V: 6 O at 1.58–2.60 Å
   Mo: 6 O at 1.69–2.49 Å
   O: 0 to 2 Mo at 1.69–2.49 Å, 0 to 3 V at 1.58–2.60 Å

* * *

Mg6VMo polymorphs (±1.2 kcal/mol)

a) Amm2, 154.0 Å³ per formula unit, energy above the lowest 0.0 kcal/mol
   Mg: 8 Mg at 2.84–3.14 Å, 2 V at 2.88–3.33 Å, 2 Mo at 3.03 Å
   Mg: 10 Mg at 2.94–3.14 Å, 2 V at 2.97 Å
   Mg: 8 Mg at 2.86–3.15 Å, 2 Mo at 2.91–3.30 Å, 2 V at 3.05 Å
   Mg: 10 Mg at 2.94–3.15 Å, 2 Mo at 2.97 Å
   V: 2 Mo at 2.70 Å, 10 Mg at 2.88–3.33 Å
   Mo: 2 V at 2.70 Å, 10 Mg at 2.91–3.30 Å
b) Amm2, 154.9 Å³ per formula unit, energy above the lowest 12.5 kcal/mol
   Mg: 8 Mg at 2.92–3.07 Å, 2 V at 3.05–3.10 Å, 2 Mo at 3.07–3.08 Å
   Mg: 8 Mg at 2.86–3.26 Å, 2 Mo at 2.99 Å, 2 V at 3.01 Å
   Mg: 10 Mg at 2.92–3.22 Å, 2 V at 2.93 Å
   Mg: 10 Mg at 2.89–3.26 Å, 2 Mo at 2.90 Å
   V: 2 Mo at 2.92 Å, 10 Mg at 2.93–3.10 Å
   Mo: 10 Mg at 2.90–3.08 Å, 2 V at 2.92 Å

* * *

Crystal structure (±0.03 eV per atom)

ZnMo4O8
Space group P1 (No. 1), 13 atoms in the conventional cell
Cell: a = 5.699 Å, b = 5.700 Å, c = 6.100 Å, α = 64.23 °, β = 63.62 °, γ = 60.41 °
Zn ×1 at 0.4470 0.4915 0.4895; neighbours 5 O at 2.07–2.25 Å
Mo ×1 at 0.5060 0.4704 0.9849; neighbours 6 O at 2.03–2.10 Å, 3 Mo at 2.49–2.69 Å
Mo ×1 at 0.5232 0.0171 0.0041; neighbours 6 O at 2.02–2.11 Å, 4 Mo at 2.48–2.88 Å
Mo ×1 at 0.0231 0.5204 0.0232; neighbours 6 O at 2.00–2.14 Å, 4 Mo at 2.53–2.88 Å
Mo ×1 at 0.9737 0.0012 0.9881; neighbours 6 O at 2.07–2.14 Å, 3 Mo at 2.48–2.69 Å
O ×1 at 0.7396 0.7532 0.2630; neighbours 3 Mo at 2.00–2.10 Å
O ×1 at 0.7512 0.2508 0.7221; neighbours 3 Mo at 2.03–2.07 Å, 1 Zn at 2.25 Å
O ×1 at 0.2346 0.2440 0.7985; neighbours 3 Mo at 2.07–2.14 Å, 1 Zn at 2.09 Å
O ×1 at 0.2613 0.7442 0.7428; neighbours 3 Mo at 2.04–2.10 Å, 1 Zn at 2.13 Å
O ×1 at 0.2567 0.2436 0.2588; neighbours 3 Mo at 2.00–2.08 Å
O ×1 at 0.7459 0.7179 0.8150; neighbours 3 Mo at 2.03–2.08 Å
O ×1 at 0.7609 0.2780 0.2173; neighbours 3 Mo at 2.06–2.14 Å, 1 Zn at 2.10 Å
O ×1 at 0.2768 0.7676 0.1928; neighbours 1 Zn at 2.07 Å, 3 Mo at 2.10–2.12 Å
Volume 148.4 Å³ per formula unit, formation energy -23.71 eV per formula unit

* * *

Zn2Mo3O8 polymorphs (±2 kcal/mol)

a) C2/m, 150.2 Å³ per formula unit, energy above the lowest 23.7 kcal/mol; a = 10.688 Å, b = 5.691 Å, c = 5.312 Å, β = 111.6 °
   Zn (0.301, 0.000, 0.340): 4 O at 1.93–1.99 Å
   Mo (0.000, 0.000, 0.500): 6 O at 2.00–2.10 Å
   Mo (0.500, 0.793, 0.000): 6 O at 1.97–2.15 Å, 1 Mo at 2.36 Å
   O (0.135, 0.500, 0.258): 2 Mo at 1.97 Å, 1 Zn at 1.99 Å
   O (0.108, 0.000, 0.239): 1 Zn at 1.93 Å, 3 Mo at 2.10–2.15 Å
   O (0.397, 0.251, 0.239): 1 Zn at 1.95 Å, 2 Mo at 1.98–2.00 Å
b) P6_3mc, 147.6 Å³ per formula unit, energy above the lowest 0.0 kcal/mol; a = 5.737 Å, c = 10.356 Å
   Zn (0.667, 0.333, 0.289): 6 O at 2.04–2.23 Å
   Zn (0.333, 0.667, 0.397): 4 O at 1.90 Å
   Mo (0.364, 0.182, 0.579): 6 O at 1.99–2.06 Å, 2 Mo at 2.60 Å
   O (0.000, 0.000, 0.982): 3 Mo at 2.06 Å
   O (0.333, 0.667, 0.213): 1 Zn at 1.90 Å, 3 Mo at 2.05 Å
   O (0.033, 0.517, 0.949): 2 Zn at 1.90–2.23 Å, 2 Mo at 2.01 Å
   O (0.169, 0.337, 0.671): 2 Mo at 1.99 Å, 1 Zn at 2.04 Å